Median bond lengths in relaxed crystals (calculated, from a machine-learned potential)

bond: Ta(V)–N, Ta(V)–N
neighbours: 4, 6
average length, median (Å): 1.95, 2.09
average length, middle 80% (Å): 1.93–1.96, 2.09–2.10
crystals: 13, 4
example: Li7TaN4, LiTaN2

---

Crystal structures of Mn2TaN3 (±0.9 kcal/mol)

a) Cmcm, 75.2 Å³ per formula unit, energy above the lowest 0.0 kcal/mol; a = 10.663 Å, b = 6.497 Å, c = 4.340 Å
   Ta (0.000, 0.174, 0.750): 5 N at 1.93–2.18 Å
   Mn (0.673, 0.158, 0.750): 5 N at 2.14–2.26 Å
   N (0.155, 0.671, 0.250): 1 Ta at 1.93 Å, 4 Mn at 2.14–2.18 Å
   N (0.000, 0.141, 0.250): 3 Ta at 2.05–2.18 Å, 2 Mn at 2.26 Å
b) C2/c, 76.2 Å³ per formula unit, energy above the lowest 31.9 kcal/mol; a = 5.660 Å, b = 10.234 Å, c = 10.880 Å, β = 104.7 °
   Ta (0.720, 0.198, 0.135): 5 N at 1.91–2.33 Å
   Mn (0.880, 0.004, 0.365): 4 N at 2.17–2.30 Å
   Mn (0.713, 0.823, 0.111): 5 N at 2.01–2.37 Å
   N (0.500, 0.782, 0.250): 2 Ta at 1.95 Å, 2 Mn at 2.20 Å
   N (0.749, 0.013, 0.160): 1 Ta at 1.91 Å, 3 Mn at 2.01–2.19 Å
   N (0.024, 0.173, 0.501): 2 Ta at 2.07–2.33 Å, 4 Mn at 2.20–2.37 Å
   N (0.500, 0.229, 0.250): 2 Ta at 2.00 Å, 2 Mn at 2.15 Å

---

Mixtures of solids and their lowest-energy products at 0 K

Ta3N5 + PmN: no products of lower energy found

ErF3 + Tm: no products of lower energy found

---

Relaxed crystal structures (±0.03 eV/atom)

TaNS2
Space group P6_3mc (No. 186), 8 atoms in the conventional cell
Cell: a = 3.308 Å, c = 17.290 Å
Ta ×2 at 0.3333 0.6667 0.4132; neighbours 6 S at 2.47 Å
S ×2 at 0.0000 0.0000 0.5033; neighbours 3 Ta at 2.47 Å
S ×2 at 0.0000 0.0000 0.3230; neighbours 3 Ta at 2.47 Å
N ×2 at 0.3333 0.6667 0.1625
Volume 81.9 Å³ per formula unit, formation energy 0.360 eV/atom

---

Li2CuMnV4O12
Space group P1 (No. 1), 20 atoms in the conventional cell
Cell: a = 5.593 Å, b = 6.628 Å, c = 6.917 Å, α = 84.84 °, β = 74.49 °, γ = 76.35 °
Li ×1 at 0.5311 0.7330 0.2306; neighbours 5 O at 2.02–2.28 Å
Li ×1 at 0.0363 0.2374 0.7606; neighbours 5 O at 1.99–2.49 Å
Mn ×1 at 0.5110 0.0913 0.9167; neighbours 6 O at 2.08–2.20 Å
V ×1 at 0.9550 0.3994 0.2157; neighbours 4 O at 1.66–1.76 Å
V ×1 at 0.4551 0.1973 0.3967; neighbours 4 O at 1.69–1.89 Å
V ×1 at 0.0191 0.7825 0.6034; neighbours 4 O at 1.65–1.79 Å
V ×1 at 0.5140 0.6062 0.7832; neighbours 4 O at 1.66–1.78 Å
Cu ×1 at 0.0049 0.9259 0.1245; neighbours 5 O at 2.01–2.38 Å
O ×1 at 0.0987 0.2093 0.0369; neighbours 1 V at 1.74 Å, 1 Li at 2.02 Å, 1 Cu at 2.06 Å, 1 Mn at 2.20 Å
O ×1 at 0.9616 0.6355 0.1138; neighbours 1 V at 1.66 Å, 1 Cu at 2.01 Å, 1 Li at 2.28 Å
O ×1 at 0.5950 0.0264 0.2008; neighbours 1 V at 1.74 Å, 1 Li at 2.04 Å, 1 Mn at 2.12 Å, 1 Cu at 2.16 Å
O ×1 at 0.1241 0.3435 0.3991; neighbours 2 V at 1.74–1.87 Å, 1 Li at 2.49 Å
O ×1 at 0.1591 0.8647 0.3791; neighbours 1 V at 1.65 Å, 1 Li at 2.07 Å, 1 Cu at 2.13 Å
O ×1 at 0.6273 0.4162 0.3192; neighbours 2 V at 1.76–1.89 Å, 1 Li at 2.12 Å
O ×1 at 0.7501 0.6881 0.5866; neighbours 2 V at 1.77–1.79 Å
O ×1 at 0.4212 0.1192 0.6407; neighbours 1 V at 1.69 Å, 1 Li at 2.07 Å, 1 Mn at 2.08 Å
O ×1 at 0.2469 0.5895 0.6969; neighbours 2 V at 1.78 Å
O ×1 at 0.9116 0.9798 0.7613; neighbours 1 V at 1.67 Å, 1 Li at 1.99 Å, 1 Mn at 2.19 Å
O ×1 at 0.6409 0.3752 0.8693; neighbours 1 V at 1.66 Å, 1 Li at 2.14 Å, 1 Mn at 2.14 Å
O ×1 at 0.4371 0.7795 0.9649; neighbours 1 V at 1.68 Å, 1 Li at 2.02 Å, 1 Mn at 2.18 Å, 1 Cu at 2.38 Å
Volume 240.0 Å³ per formula unit, formation energy -2.232 eV/atom

---

LiAlVO4
Space group P2_1/c (No. 14), 28 atoms in the conventional cell
Cell: a = 2.850 Å, b = 9.415 Å, c = 10.256 Å, β = 105.89 °
Li ×4 at 0.6039 0.4042 0.3573; neighbours 4 O at 1.91–2.09 Å
Al ×4 at 0.1271 0.5021 0.8740; neighbours 6 O at 1.86–1.95 Å
V ×4 at 0.3400 0.2815 0.6405; neighbours 6 O at 1.71–2.11 Å, 2 V at 2.85 Å
O ×4 at 0.2813 0.3958 0.0332; neighbours 3 Al at 1.86–1.95 Å, 1 V at 1.98 Å
O ×4 at 0.8246 0.3651 0.5467; neighbours 2 V at 1.71–2.04 Å, 1 Li at 1.91 Å
O ×4 at 0.5322 0.4254 0.7780; neighbours 2 Al at 1.86 Å, 1 V at 1.92 Å, 1 Li at 2.09 Å
O ×4 at 0.9841 0.3286 0.2390; neighbours 2 V at 1.92–2.11 Å, 1 Al at 1.95 Å, 2 Li at 1.97 Å
Volume 66.2 Å³ per formula unit, formation energy -2.820 eV/atom

---

Relaxed crystal structures (±0.05 eV/atom)

TaN
Space group P-6m2 (No. 187), 2 atoms in the conventional cell
Cell: a = 2.928 Å, c = 2.877 Å
Ta ×1 at 0.3333 0.6667 0.0000; neighbours 6 N at 2.22 Å, 2 Ta at 2.88 Å
N ×1 at 0.0000 0.0000 0.5000; neighbours 6 Ta at 2.22 Å
Volume 21.4 Å³ per formula unit, formation energy -1.256 eV/atom

TaN
Space group P-62m (No. 189), 6 atoms in the conventional cell
Cell: a = 5.186 Å, c = 2.904 Å
Ta ×1 at 0.0000 0.0000 0.5000; neighbours 3 N at 2.04 Å
Ta ×2 at 0.3333 0.6667 0.0000; neighbours 6 N at 2.16 Å
N ×3 at 0.3931 0.0000 0.5000; neighbours 5 Ta at 2.04–2.16 Å
Volume 22.5 Å³ per formula unit, formation energy -1.246 eV/atom

---

Median bond lengths in relaxed crystals

bond: Ta(V)–N, Re(V)–N, Os(V)–N, Ir(V)–N
neighbours: 4, 4, 4, 4
average length, median (Å): 1.95, 1.88, 1.89, 1.91
average length, middle 80% (Å): 1.93–1.96, 1.84–1.94, 1.86–1.93, 1.90–1.96
crystals: 13, 8, 10, 12
example: AgTaN2, KReN2, Zn2OsN3, LiIrN2

---

Crystal structures of TaNO (±1.9 kJ/mol)

1) Cm, 41.0 Å³ per formula unit, energy above the lowest 101.3 kJ/mol
   Ta: 3 N at 1.89–2.17 Å, 2 O at 1.91 Å
   Ta: 2 O at 1.93 Å, 3 N at 1.95–2.08 Å
   N: 3 Ta at 1.95–2.01 Å
   N: 3 Ta at 1.89–2.17 Å
   O: 2 Ta at 1.91 Å
   O: 2 Ta at 1.93 Å

2) P2_1/c, 31.7 Å³ per formula unit, energy above the lowest 0.0 kJ/mol
   Ta: 3 O at 2.00–2.15 Å, 4 N at 2.05–2.16 Å
   N: 4 Ta at 2.05–2.16 Å
   O: 3 Ta at 2.00–2.15 Å

3) C2/m, 40.1 Å³ per formula unit, energy above the lowest 23.3 kJ/mol
   Ta: 3 O at 1.91–1.97 Å, 3 N at 1.95–2.20 Å
   Ta: 2 O at 1.91–2.30 Å, 4 N at 1.91–2.20 Å
   N: 4 Ta at 2.04–2.20 Å
   N: 3 Ta at 1.91–2.20 Å
   O: 2 Ta at 1.91 Å
   O: 3 Ta at 1.97–2.30 Å

---

Crystal structures of LiTaN2 (±0.6 kcal/mol)

A) P2_1/c, 39.8 Å³ per formula unit, energy above the lowest 0.0 kcal/mol; a = 4.156 Å, b = 18.462 Å, c = 4.153 Å, β = 90.0 °
   Li (0.504, 0.188, 0.247): 6 N at 2.08–2.53 Å
   Li (0.002, 0.062, 0.249): 6 N at 2.09–2.53 Å
   Ta (0.511, 0.438, 0.252): 6 N at 2.04–2.14 Å
   Ta (0.009, 0.313, 0.241): 6 N at 2.05–2.13 Å
   N (0.501, 0.324, 0.249): 3 Ta at 2.05–2.13 Å, 3 Li at 2.08–2.53 Å
   N (1.000, 0.426, 0.250): 3 Ta at 2.04–2.14 Å, 3 Li at 2.09–2.52 Å
   N (0.501, 0.051, 0.250): 3 Ta at 2.08–2.10 Å, 3 Li at 2.09–2.53 Å
   N (0.002, 0.199, 0.250): 3 Ta at 2.05–2.13 Å, 3 Li at 2.08–2.53 Å
B) R-3m, 41.2 Å³ per formula unit, energy above the lowest 3.8 kcal/mol; a = 3.075 Å, c = 15.092 Å
   Li (0.667, 0.333, 0.333): 6 N at 2.27 Å
   Ta (0.000, 0.000, 0.500): 6 N at 2.09 Å
   N (0.333, 0.667, 0.427): 3 Ta at 2.09 Å, 3 Li at 2.27 Å

---

Relaxed crystal structures (±5 kJ/mol per atom)

### Li9Ta11N20
Space group Cm (No. 8), 80 atoms in the conventional cell
Cell: a = 5.367 Å, b = 3.099 Å, c = 52.292 Å, β = 92.17 °
Li ×2 at 0.7495 0.5000 0.9465; neighbours 6 N at 2.19–2.40 Å
Li ×2 at 0.9015 0.5000 0.4610; neighbours 6 N at 2.24–2.31 Å
Li ×2 at 0.5353 0.5000 0.3681; neighbours 3 N at 2.13 Å
Li ×2 at 0.3728 0.0000 0.3112; neighbours 3 N at 2.14–2.17 Å
Li ×2 at 0.6818 0.0000 0.2125; neighbours 3 N at 1.80 Å
Li ×2 at 0.3575 0.0000 0.2367; neighbours 6 N at 2.29–2.38 Å
Li ×2 at 0.3399 0.0000 0.1893; neighbours 4 N at 2.07–2.21 Å
Li ×2 at 0.3009 0.0000 0.0833; neighbours 4 N at 1.97–2.23 Å
Li ×2 at 0.6193 0.0000 0.0428; neighbours 6 N at 2.21–2.39 Å
Ta ×2 at 0.4332 0.5000 0.9925; neighbours 6 N at 2.07–2.13 Å
Ta ×2 at 0.0629 0.5000 0.8961; neighbours 6 N at 2.07–2.19 Å
Ta ×2 at 0.8783 0.0000 0.8481; neighbours 6 N at 2.18–2.23 Å
Ta ×2 at 0.6931 0.5000 0.7982; neighbours 6 N at 2.18–2.20 Å
Ta ×2 at 0.0087 0.5000 0.7505; neighbours 6 N at 2.18–2.19 Å
Ta ×2 at 0.8239 0.0000 0.7017; neighbours 6 N at 2.20 Å
Ta ×2 at 0.6390 0.5000 0.6531; neighbours 6 N at 2.18 Å
Ta ×2 at 0.7694 0.0000 0.5553; neighbours 6 N at 2.17–2.23 Å
Ta ×2 at 0.9546 0.5000 0.6052; neighbours 6 N at 2.19–2.20 Å
Ta ×2 at 0.5852 0.5000 0.5079; neighbours 6 N at 2.10–2.18 Å
Ta ×2 at 0.7176 0.0000 0.4126; neighbours 6 N at 2.08–2.14 Å
N ×2 at 0.0918 0.5000 0.9706; neighbours 3 Ta at 2.13 Å, 3 Li at 2.19 Å
N ×2 at 0.4036 0.5000 0.9161; neighbours 3 Ta at 2.07 Å, 3 Li at 2.39 Å
N ×2 at 0.7205 0.5000 0.8719; neighbours 6 Ta at 2.18 Å
N ×2 at 0.0355 0.5000 0.8227; neighbours 6 Ta at 2.20–2.23 Å
N ×2 at 0.8508 0.0000 0.7743; neighbours 6 Ta at 2.18 Å
N ×2 at 0.6663 0.5000 0.7262; neighbours 6 Ta at 2.19 Å
N ×2 at 0.9814 0.5000 0.6773; neighbours 6 Ta at 2.19 Å
N ×2 at 0.7968 0.0000 0.6292; neighbours 6 Ta at 2.18 Å
N ×2 at 0.6122 0.5000 0.5806; neighbours 6 Ta at 2.20–2.23 Å
N ×2 at 0.9274 0.5000 0.5318; neighbours 6 Ta at 2.17 Å
N ×2 at 0.7441 0.0000 0.4868; neighbours 3 Ta at 2.10 Å, 3 Li at 2.24 Å
N ×2 at 0.5586 0.5000 0.4331; neighbours 3 Ta at 2.08 Å, 3 Li at 2.31 Å
N ×2 at 0.8762 0.5000 0.3903; neighbours 3 Li at 2.13 Å, 3 Ta at 2.14 Å
N ×2 at 0.7018 0.0000 0.2883; neighbours 1 N at 1.16 Å, 3 Li at 2.14–2.17 Å
N ×2 at 0.6928 0.0000 0.2661; neighbours 1 N at 1.16 Å, 3 Li at 2.32–2.38 Å
N ×2 at 0.5139 0.5000 0.2092; neighbours 9 Li at 1.80–2.29 Å
N ×2 at 0.3253 0.0000 0.1470; neighbours 1 N at 1.10 Å, 1 Li at 2.21 Å
N ×2 at 0.3174 0.0000 0.1259; neighbours 1 N at 1.10 Å, 1 Li at 2.23 Å
N ×2 at 0.9618 0.0000 0.0677; neighbours 6 Li at 1.97–2.21 Å
N ×2 at 0.2740 0.0000 0.0125; neighbours 3 Ta at 2.07 Å, 3 Li at 2.39 Å
Volume 434.6 Å³ per formula unit, formation energy -2640 kJ/mol

### LiTa3N4
Space group Pnn2 (No. 34), 48 atoms in the conventional cell
Cell: a = 5.171 Å, b = 10.330 Å, c = 8.966 Å
Li ×2 at 0.5000 0.5000 0.9928; neighbours 6 N at 2.10–2.16 Å
Li ×2 at 0.5000 0.0000 0.3281; neighbours 6 N at 2.12–2.17 Å
Li ×2 at 0.5000 0.0000 0.0136; neighbours 6 N at 2.08–2.23 Å
Ta ×4 at 0.6603 0.7527 0.1653; neighbours 6 N at 2.17–2.21 Å
Ta ×4 at 0.8292 0.2520 0.9983; neighbours 6 N at 2.16–2.21 Å
Ta ×2 at 0.0000 0.0000 0.1823; neighbours 6 N at 2.02–2.20 Å
Ta ×2 at 0.0000 0.5000 0.1493; neighbours 6 N at 2.02–2.21 Å
Ta ×4 at 0.1664 0.7505 0.3359; neighbours 6 N at 2.16–2.21 Å
Ta ×2 at 0.5000 0.5000 0.3367; neighbours 6 N at 2.10–2.14 Å
N ×4 at 0.6766 0.1222 0.1677; neighbours 2 Li at 2.08–2.12 Å, 4 Ta at 2.10–2.17 Å
N ×4 at 0.8342 0.8788 0.3315; neighbours 4 Ta at 2.02–2.17 Å, 2 Li at 2.10–2.13 Å
N ×4 at 0.8339 0.6213 0.0008; neighbours 4 Ta at 2.02–2.20 Å, 2 Li at 2.13–2.17 Å
N ×4 at 0.1636 0.1188 0.0021; neighbours 5 Ta at 2.10–2.21 Å, 1 Li at 2.13 Å
N ×4 at 0.1672 0.3810 0.3304; neighbours 5 Ta at 2.12–2.21 Å, 1 Li at 2.23 Å
N ×4 at 0.3323 0.6187 0.1667; neighbours 5 Ta at 2.12–2.21 Å, 1 Li at 2.16 Å
Volume 79.8 Å³ per formula unit, formation energy -985 kJ/mol

### Li11Ta37N48
Space group P3 (No. 143), 96 atoms in the conventional cell
Cell: a = 5.185 Å, c = 41.351 Å
Li ×1 at 0.0000 0.0000 0.0006; neighbours 6 N at 2.09–2.13 Å
Li ×1 at 0.6667 0.3333 0.1251; neighbours 6 N at 2.15–2.18 Å
Li ×1 at 0.6667 0.3333 0.2500; neighbours 6 N at 2.11 Å
Li ×1 at 0.6667 0.3333 0.4997; neighbours 6 N at 2.11–2.13 Å
Li ×1 at 0.0000 0.0000 0.3746; neighbours 6 N at 2.16 Å
Li ×1 at 0.3333 0.6667 0.1252; neighbours 6 N at 2.16 Å
Li ×1 at 0.6667 0.3333 0.3746; neighbours 6 N at 2.17 Å
Li ×1 at 0.6667 0.3333 0.7500; neighbours 6 N at 2.17 Å
Li ×1 at 0.6667 0.3333 0.8753; neighbours 6 N at 2.12 Å
Li ×1 at 0.3333 0.6667 0.7500; neighbours 6 N at 2.16 Å
Li ×1 at 0.6667 0.3333 0.6248; neighbours 6 N at 2.11–2.13 Å
Ta ×3 at 0.6621 0.0020 0.1875; neighbours 6 N at 2.16–2.22 Å
Ta ×3 at 0.6710 0.0059 0.4368; neighbours 6 N at 2.15–2.23 Å
Ta ×3 at 0.6623 0.0016 0.6877; neighbours 6 N at 2.16–2.23 Å
Ta ×3 at 0.6691 0.0024 0.9377; neighbours 6 N at 2.18–2.20 Å
Ta ×3 at 0.9984 0.3377 0.8123; neighbours 6 N at 2.16–2.23 Å
Ta ×1 at 0.0000 0.0000 0.2484; neighbours 6 N at 2.09–2.15 Å
Ta ×1 at 0.0000 0.0000 0.4988; neighbours 6 N at 2.12–2.15 Å
Ta ×1 at 0.0000 0.0000 0.7501; neighbours 6 N at 2.10 Å
Ta ×1 at 0.6667 0.3333 0.0016; neighbours 6 N at 2.12–2.16 Å
Ta ×1 at 0.0000 0.0000 0.1257; neighbours 6 N at 2.10–2.12 Å
Ta ×1 at 0.0000 0.0000 0.6266; neighbours 6 N at 2.10–2.16 Å
Ta ×1 at 0.0000 0.0000 0.8734; neighbours 6 N at 2.10–2.17 Å
Ta ×3 at 1.0000 0.3366 0.0632; neighbours 6 N at 2.16–2.21 Å
Ta ×3 at 0.9935 0.3288 0.3125; neighbours 6 N at 2.16–2.22 Å
Ta ×3 at 0.9956 0.3334 0.5623; neighbours 6 N at 2.18–2.20 Å
Ta ×1 at 0.3333 0.6667 0.3742; neighbours 6 N at 2.10–2.12 Å
Ta ×1 at 0.3333 0.6667 0.8745; neighbours 6 N at 2.13–2.14 Å
Ta ×1 at 0.3333 0.6667 0.6257; neighbours 6 N at 2.13–2.15 Å
Ta ×1 at 0.3333 0.6667 0.0015; neighbours 6 N at 2.12–2.15 Å
Ta ×1 at 0.3333 0.6667 0.2515; neighbours 6 N at 2.09–2.15 Å
Ta ×1 at 0.3333 0.6667 0.4978; neighbours 6 N at 2.10–2.17 Å
N ×3 at 0.6748 0.9999 0.0306; neighbours 1 Li at 2.09 Å, 5 Ta at 2.12–2.21 Å
N ×3 at 0.6686 0.0021 0.2796; neighbours 5 Ta at 2.09–2.22 Å, 1 Li at 2.11 Å
N ×3 at 0.6655 0.9977 0.5297; neighbours 1 Li at 2.13 Å, 5 Ta at 2.15–2.20 Å
N ×3 at 0.6751 0.9984 0.7807; neighbours 4 Ta at 2.10–2.18 Å, 2 Li at 2.16 Å
N ×3 at 0.6750 0.6766 0.1560; neighbours 4 Ta at 2.10–2.18 Å, 2 Li at 2.16 Å
N ×3 at 0.6580 0.6683 0.4054; neighbours 4 Ta at 2.12–2.18 Å, 2 Li at 2.16 Å
N ×3 at 0.6670 0.6618 0.6551; neighbours 5 Ta at 2.10–2.23 Å, 1 Li at 2.11 Å
N ×3 at 0.6665 0.6658 0.9051; neighbours 1 Li at 2.12 Å, 5 Ta at 2.14–2.20 Å
N ×3 at 0.9998 0.6740 0.0947; neighbours 4 Ta at 2.12–2.18 Å, 2 Li at 2.15 Å
N ×3 at 0.0096 0.6680 0.3440; neighbours 4 Ta at 2.10–2.18 Å, 2 Li at 2.16 Å
N ×3 at 0.0009 0.6687 0.5949; neighbours 1 Li at 2.13 Å, 5 Ta at 2.15–2.20 Å
N ×3 at 0.9952 0.6621 0.8449; neighbours 5 Ta at 2.10–2.23 Å, 1 Li at 2.12 Å
N ×3 at 0.3356 0.0003 0.2204; neighbours 5 Ta at 2.09–2.22 Å, 1 Li at 2.11 Å
N ×3 at 0.3388 0.0052 0.4695; neighbours 5 Ta at 2.10–2.23 Å, 1 Li at 2.11 Å
N ×3 at 0.3232 0.9984 0.7193; neighbours 4 Ta at 2.11–2.18 Å, 2 Li at 2.16 Å
N ×3 at 0.3323 0.9988 0.9703; neighbours 1 Li at 2.13 Å, 5 Ta at 2.15–2.20 Å
Volume 962.8 Å³ per formula unit, formation energy -11507 kJ/mol

### LiTaN2
Space group R-3m (No. 166), 12 atoms in the conventional cell
Cell: a = 3.075 Å, c = 15.092 Å
Li ×3 at 0.6667 0.3333 0.3333; neighbours 6 N at 2.27 Å
Ta ×3 at 0.0000 0.0000 0.5000; neighbours 6 N at 2.09 Å
N ×6 at 0.3333 0.6667 0.4269; neighbours 3 Ta at 2.09 Å, 3 Li at 2.27 Å
Volume 41.2 Å³ per formula unit, formation energy -423 kJ/mol
Same arrangement of atoms: NaYS2, NaGdS2, AgSbTe2, Y2AsS